Crystal structures (calculated, ±0.05 eV/atom)

Eu2IrCu
Space group Fm-3m (No. 225), 16 atoms in the conventional cell
Cell: a = 7.046 Å
Eu ×8 at 0.2500 0.7500 0.7500
Cu ×4 at 0.5000 0.0000 0.0000
Ir ×4 at 0.0000 0.5000 0.5000
Volume 87.4 Å³ per formula unit, formation energy -0.106 eV/atom
Same arrangement of atoms: MgPm2Tl, Sr2TlPb, Lu2OsGa, Eu2HgSb

Sr2GeO4
Space group Pna2_1 (No. 33), 56 atoms in the conventional cell
Cell: a = 14.228 Å, b = 5.845 Å, c = 9.890 Å
Sr ×4 at 0.2966 0.2918 0.4277
Sr ×4 at 0.1209 0.2979 0.7027
Sr ×4 at 0.5444 0.2250 0.0697
Sr ×4 at 0.6287 0.7285 0.2972
Ge ×4 at 0.7647 0.2183 0.0835
Ge ×4 at 0.0208 0.2275 0.4161
O ×4 at 0.5434 0.7863 0.0646
O ×4 at 0.3634 0.6672 0.9566
O ×4 at 0.9946 0.5463 0.8041
O ×4 at 0.2037 0.0356 0.1396
O ×4 at 0.5304 0.4779 0.8475
O ×4 at 0.7475 0.5066 0.7072
O ×4 at 0.7025 0.1442 0.9345
O ×4 at 0.3770 0.1790 0.0508
Volume 102.8 Å³ per formula unit, formation energy -2.883 eV/atom

Ba14Cu2In4N7
Space group P2/m (No. 10), 54 atoms in the conventional cell
Cell: a = 9.262 Å, b = 8.049 Å, c = 21.502 Å, β = 102.26 °
Ba ×4 at 0.2468 0.2508 0.3897
Ba ×4 at 0.0739 0.2578 0.1909
Ba ×4 at 0.6557 0.2687 0.4121
Ba ×2 at 0.3288 0.5000 0.0922
Ba ×2 at 0.2491 0.5000 0.9174
Ba ×2 at 0.4124 0.0000 0.2854
Ba ×2 at 0.3338 0.0000 0.0920
Ba ×2 at 0.2470 0.0000 0.9111
Ba ×2 at 0.8837 0.0000 0.3035
Ba ×2 at 0.0000 0.2494 0.0000
Ba ×1 at 0.0000 0.5000 0.5000
Ba ×1 at 0.0000 0.0000 0.5000
In ×4 at 0.3643 0.3069 0.7808
In ×2 at 0.4283 0.5000 0.2792
In ×2 at 0.8666 0.5000 0.3092
Cu ×2 at 0.5000 0.2420 0.0000
Cu ×1 at 0.5000 0.5000 0.5000
Cu ×1 at 0.5000 0.0000 0.5000
N ×4 at 0.2989 0.2406 0.0028
N ×2 at 0.2930 0.5000 0.4952
N ×2 at 0.0471 0.5000 0.1031
N ×2 at 0.4797 0.0000 0.4111
N ×2 at 0.1469 0.0000 0.3054
N ×2 at 0.0556 0.0000 0.1164
Volume 783.2 Å³ per formula unit, formation energy -0.460 eV/atom

CdAlSbTe
Space group R3m (No. 160), 12 atoms in the conventional cell
Cell: a = 4.418 Å, c = 22.002 Å
Al ×3 at 0.3333 0.6667 0.1681
Cd ×3 at 0.6667 0.3333 0.3295
Sb ×3 at 0.6667 0.3333 0.2044
Te ×3 at 0.3333 0.6667 0.0482
Volume 124.0 Å³ per formula unit, formation energy -0.387 eV/atom
Same arrangement of atoms: ZnGaPSe, ZnGaAsSe, CuGePSe, ZnGaPS

TiC
Space group Fm-3m (No. 225), 8 atoms in the conventional cell
Cell: a = 4.315 Å
Ti ×4 at 0.5000 0.5000 0.0000
C ×4 at 0.5000 0.0000 0.0000
Volume 20.1 Å³ per formula unit, formation energy -0.907 eV/atom
Same arrangement of atoms: HoAs, GdBi, MgY, DyP

PmSc3
Space group I4/mmm (No. 139), 8 atoms in the conventional cell
Cell: a = 4.842 Å, c = 9.102 Å
Pm ×2 at 0.5000 0.5000 0.5000
Sc ×4 at 0.0000 0.5000 0.2500
Sc ×2 at 0.0000 0.0000 0.5000
Volume 106.7 Å³ per formula unit, formation energy 0.085 eV/atom
Same arrangement of atoms: CsNd3, Tm3Th

Na10Zn2Ti6Si7S5O48
Space group P1 (No. 1), 234 atoms in the conventional cell
Cell: a = 8.764 Å, b = 15.126 Å, c = 21.669 Å, α = 89.96 °, β = 89.32 °, γ = 90.00 °
Na: neighbours 5 to 9 O at 2.22–3.03 Å
Ti: neighbours 6 O at 1.76–2.34 Å
Zn: neighbours 5 to 6 O at 1.89–2.30 Å
Si: neighbours 4 O at 1.57–1.67 Å
S: neighbours 4 O at 1.44–1.52 Å
O: neighbours 0 to 1 S at 1.44–1.52 Å, 0 to 1 Ti at 1.76–2.34 Å, 0 to 3 Na at 2.22–3.03 Å, 0 to 1 Si at 1.57–1.67 Å, 0 to 1 Zn at 1.89–2.30 Å
Volume 957.5 Å³ per formula unit, formation energy -2.533 eV/atom

Gd3AlC
Space group Pm-3m (No. 221), 5 atoms in the conventional cell
Cell: a = 4.928 Å
Gd ×3 at 0.5000 0.5000 0.0000
Al ×1 at 0.0000 0.0000 0.0000
C ×1 at 0.5000 0.5000 0.5000
Volume 119.7 Å³ per formula unit, formation energy -0.399 eV/atom
Same arrangement of atoms: PbNd3N, Sr3SnO, Nd3InC, Yb3SnO